Relaxed crystal structures (calculated, machine-learned potential, ±0.05 eV/atom)

### ReN2
Space group P4/mbm (No. 127), 6 atoms in the conventional cell
Cell: a = 4.345 Å, c = 2.649 Å
Re ×2; neighbours 8 N at 2.19 Å, 2 Re at 2.65 Å
N ×4; neighbours 1 N at 1.43 Å, 4 Re at 2.19 Å
Volume 25.0 Å³ per formula unit, formation energy 0.734 eV/atom

### Zn4P2O13
Space group P-1 (No. 2), 38 atoms in the conventional cell
Cell: a = 5.269 Å, b = 8.865 Å, c = 9.702 Å, α = 77.72 °, β = 88.74 °, γ = 87.48 °
Zn ×1; neighbours 6 O at 2.08–2.16 Å
Zn ×1; neighbours 6 O at 2.04–2.26 Å
Zn ×2; neighbours 6 O at 2.05–2.16 Å
Zn ×2; neighbours 4 O at 1.88–2.07 Å
Zn ×2; neighbours 4 O at 1.88–2.08 Å
P ×2; neighbours 4 O at 1.51–1.57 Å
P ×2; neighbours 4 O at 1.50–1.57 Å
O ×2; neighbours 1 P at 1.54 Å, 2 Zn at 2.05–2.08 Å
O ×2; neighbours 1 P at 1.54 Å, 2 Zn at 2.04 Å
O ×2; neighbours 1 P at 1.53 Å, 2 Zn at 2.12–2.16 Å
O ×2; neighbours 1 P at 1.53 Å, 2 Zn at 2.14–2.16 Å
O ×2; neighbours 1 P at 1.57 Å, 2 Zn at 1.95–2.07 Å
O ×2; neighbours 1 P at 1.57 Å, 2 Zn at 1.96–2.08 Å
O ×2; neighbours 1 P at 1.51 Å, 1 Zn at 1.88 Å
O ×2; neighbours 1 P at 1.50 Å, 1 Zn at 1.88 Å
O ×2; neighbours 3 Zn at 1.99–2.26 Å
O ×2; neighbours 3 Zn at 1.95–2.10 Å
O ×2; neighbours 1 O at 1.26 Å
O ×2; neighbours 1 O at 1.26 Å
O ×2; neighbours 2 O at 1.26 Å
Volume 221.2 Å³ per formula unit, formation energy −1.500 eV/atom